## Crystal structures of LiCd4Tc4O12 (calculated, ±14 kJ/mol)

a) P1, 231.8 Å³ per formula unit, energy above the lowest 0.0 kJ/mol; a = 5.324 Å, b = 5.625 Å, c = 7.743 Å, α = 91.7 °, β = 90.3 °, γ = 90.0 °
   Li: 4 O at 1.80–1.94 Å
   Cd: 6 to 7 O at 2.20–2.59 Å
   Tc: 6 O at 1.98–2.12 Å
   O: 0 to 1 Li at 1.80–1.94 Å, 2 Tc at 1.98–2.12 Å, 2 to 3 Cd at 2.20–2.59 Å

b) P1, 232.1 Å³ per formula unit, energy above the lowest 15.5 kJ/mol; a = 5.423 Å, b = 5.520 Å, c = 7.760 Å, α = 90.8 °, β = 92.1 °, γ = 90.3 °
   Li: 4 O at 1.78–1.91 Å
   Cd: 5 to 7 O at 2.17–2.62 Å
   Tc: 6 O at 1.97–2.12 Å
   O: 2 Tc at 1.97–2.12 Å, 1 to 3 Cd at 2.17–2.62 Å, 0 to 1 Li at 1.78–1.91 Å

c) Pm, 233.8 Å³ per formula unit, energy above the lowest 41.3 kJ/mol; a = 5.457 Å, b = 7.804 Å, c = 5.489 Å, β = 90.9 °
   Li: 3 O at 1.79–1.88 Å
   Cd: 4 O at 2.07–2.46 Å
   Tc: 6 O at 1.96–2.09 Å
   O: 0 to 1 Li at 1.79–1.88 Å, 2 Tc at 1.96–2.09 Å, 1 to 2 Cd at 2.07–2.46 Å


## Crystal structures of LiCdAs (±0.5 kcal/mol)

a) F-43m, 54.3 Å³ per formula unit, energy above the lowest 21.5 kcal/mol; a = 6.010 Å
   Li (0.000, 0.000, 0.500): 4 As at 2.60 Å, 4 Cd at 2.60 Å
   Cd (0.250, 0.250, 0.750): 4 Li at 2.60 Å, 6 As at 3.00 Å
   As (0.250, 0.750, 0.750): 4 Li at 2.60 Å, 6 Cd at 3.00 Å
b) F-43m, 60.4 Å³ per formula unit, energy above the lowest 0.0 kcal/mol; a = 6.228 Å
   Li (0.000, 0.000, 0.000): 4 As at 2.70 Å, 6 Cd at 3.11 Å
   Cd (0.500, 0.000, 0.000): 4 As at 2.70 Å, 6 Li at 3.11 Å
   As (0.750, 0.250, 0.250): 4 Li at 2.70 Å, 4 Cd at 2.70 Å